# Crystal structures (calculated, from a machine-learned potential, ±0.05 eV/atom)

### KAlSi3O8
Space group C2 (No. 5), 52 atoms in the conventional cell
Cell: a = 8.572 Å, b = 13.133 Å, c = 7.128 Å, β = 116.08 °
K ×4 at 0.2146 0.4888 0.8696; neighbours 10 O at 2.70–3.37 Å
Al ×4 at 0.7943 0.3829 0.6577; neighbours 4 O at 1.72–1.74 Å
Si ×4 at 0.7887 0.6191 0.6571; neighbours 4 O at 1.59–1.63 Å
Si ×4 at 0.9832 0.8174 0.7728; neighbours 4 O at 1.59–1.63 Å
Si ×4 at 0.9936 0.1862 0.7802; neighbours 4 O at 1.59–1.64 Å
O ×2 at 0.0000 0.8496 0.0000; neighbours 2 Si at 1.62 Å, 2 K at 2.86 Å
O ×2 at 0.0000 0.1441 0.0000; neighbours 2 Si at 1.64 Å, 2 K at 3.00 Å
O ×4 at 0.8672 0.5075 0.7185; neighbours 1 Si at 1.59 Å, 1 Al at 1.74 Å, 2 K at 2.70–3.31 Å
O ×4 at 0.9540 0.6949 0.7382; neighbours 2 Si at 1.62 Å, 1 K at 3.37 Å
O ×4 at 0.9792 0.3064 0.7581; neighbours 1 Si at 1.59 Å, 1 Al at 1.74 Å, 1 K at 3.01 Å
O ×4 at 0.3141 0.3756 0.6107; neighbours 1 Si at 1.60 Å, 1 Al at 1.72 Å, 1 K at 2.78 Å
O ×4 at 0.3269 0.6303 0.5947; neighbours 2 Si at 1.63 Å, 1 K at 3.14 Å
O ×4 at 0.6606 0.3505 0.7710; neighbours 1 Si at 1.59 Å, 1 Al at 1.72 Å, 1 K at 2.93 Å
O ×4 at 0.6694 0.6435 0.7767; neighbours 2 Si at 1.62 Å, 1 K at 3.04 Å
Volume 180.2 Å³ per formula unit, formation energy −3.194 eV/atom

---

### CsYb3
Space group Pm-3m (No. 221), 4 atoms in the conventional cell
Cell: a = 5.903 Å
Cs ×1 at 0.0000 0.0000 0.0000; neighbours 12 Yb at 4.17 Å, 6 Cs at 5.90 Å
Yb ×3 at 0.0000 0.5000 0.5000; neighbours 8 Yb at 4.17 Å, 4 Cs at 4.17 Å
Volume 205.7 Å³ per formula unit, formation energy 0.222 eV/atom

---

### NiB18C4H22
Space group P2_1/c (No. 14), 180 atoms in the conventional cell
Cell: a = 12.318 Å, b = 10.333 Å, c = 13.222 Å, β = 114.99 °
Ni ×4 at 0.2348 0.5617 0.7622; neighbours 3 C at 1.99–2.11 Å, 2 B at 2.09–2.11 Å
B ×4 at 0.0875 0.7032 0.6243; neighbours 2 H at 1.18–1.67 Å, 3 B at 1.74–1.86 Å, 1 C at 1.83 Å
B ×4 at 0.1325 0.8643 0.6766; neighbours 1 H at 1.18 Å, 1 C at 1.69 Å, 4 B at 1.78–1.99 Å
B ×4 at 0.2890 0.8365 0.8068; neighbours 1 H at 1.18 Å, 1 C at 1.58 Å, 3 B at 1.75–1.99 Å
B ×4 at 0.3692 0.6347 0.7210; neighbours 1 H at 1.18 Å, 1 C at 1.65 Å, 3 B at 1.77–1.84 Å
B ×4 at 0.2172 0.6312 0.6076; neighbours 1 H at 1.18 Å, 4 B at 1.78–1.86 Å, 1 Ni at 2.09 Å
B ×4 at 0.1686 0.7966 0.5712; neighbours 1 H at 1.19 Å, 5 B at 1.74–1.81 Å
B ×4 at 0.3199 0.7578 0.6183; neighbours 1 H at 1.19 Å, 5 B at 1.74–1.78 Å
B ×4 at 0.3561 0.4168 0.8588; neighbours 1 H at 1.18 Å, 1 C at 1.69 Å, 3 B at 1.75–1.87 Å
B ×4 at 0.3175 0.3186 0.9495; neighbours 1 H at 1.18 Å, 1 C at 1.69 Å, 4 B at 1.74–1.79 Å
B ×4 at 0.1720 0.3558 0.9304; neighbours 1 H at 1.18 Å, 2 C at 1.70 Å, 3 B at 1.74–1.77 Å
B ×4 at 0.1061 0.4134 0.6965; neighbours 1 H at 1.18 Å, 1 C at 1.70 Å, 3 B at 1.76–1.81 Å
B ×4 at 0.2554 0.3724 0.7121; neighbours 1 H at 1.18 Å, 4 B at 1.78–1.87 Å, 1 Ni at 2.11 Å
B ×4 at 0.3128 0.2556 0.8219; neighbours 1 H at 1.18 Å, 5 B at 1.75–1.80 Å
B ×4 at 0.1577 0.2525 0.7241; neighbours 1 H at 1.18 Å, 5 B at 1.76–1.80 Å
B ×4 at 0.2769 0.8922 0.6778; neighbours 1 H at 1.19 Å, 5 B at 1.75–1.80 Å
B ×4 at 0.4042 0.7996 0.7599; neighbours 1 H at 1.18 Å, 1 C at 1.63 Å, 4 B at 1.77–1.81 Å
B ×4 at 0.1989 0.2161 0.8663; neighbours 1 H at 1.18 Å, 5 B at 1.76–1.78 Å
B ×4 at 0.0733 0.3165 0.7921; neighbours 2 C at 1.60–1.68 Å, 4 B at 1.76–1.79 Å
H ×4 at 0.0607 0.6678 0.7347; neighbours 1 C at 1.12 Å, 1 B at 1.67 Å
H ×4 at 0.4156 0.6747 0.9131; neighbours 1 C at 1.08 Å
H ×4 at 0.9931 0.6607 0.5647; neighbours 1 B at 1.18 Å
H ×4 at 0.0817 0.9647 0.6523; neighbours 1 B at 1.18 Å
H ×4 at 0.2910 0.8978 0.8833; neighbours 1 B at 1.18 Å
H ×4 at 0.4463 0.5619 0.7292; neighbours 1 B at 1.18 Å
H ×4 at 0.1869 0.5544 0.5343; neighbours 1 B at 1.18 Å
H ×4 at 0.1150 0.8266 0.4760; neighbours 1 B at 1.19 Å
H ×4 at 0.2893 0.0020 0.6589; neighbours 1 B at 1.19 Å
H ×4 at 0.5030 0.8400 0.7996; neighbours 1 B at 1.18 Å
H ×4 at 0.3634 0.7669 0.5539; neighbours 1 B at 1.19 Å
H ×4 at 0.2880 0.5438 0.9772; neighbours 1 C at 1.08 Å
H ×4 at 0.0686 0.5382 0.8379; neighbours 1 C at 1.08 Å
H ×4 at 0.4561 0.4534 0.8941; neighbours 1 B at 1.18 Å
H ×4 at 0.3912 0.3010 0.0408; neighbours 1 B at 1.18 Å
H ×4 at 0.1402 0.3708 0.0019; neighbours 1 B at 1.18 Å
H ×4 at 0.0194 0.4431 0.6166; neighbours 1 B at 1.18 Å
H ×4 at 0.2866 0.3671 0.6392; neighbours 1 B at 1.18 Å
H ×4 at 0.3833 0.1786 0.8204; neighbours 1 B at 1.18 Å
H ×4 at 0.1873 0.1110 0.8961; neighbours 1 B at 1.18 Å
H ×4 at 0.8798 0.2855 0.6723; neighbours 1 C at 1.09 Å
H ×4 at 0.1170 0.1725 0.6541; neighbours 1 B at 1.18 Å
C ×4 at 0.0621 0.7764 0.7389; neighbours 2 H at 1.09–1.12 Å, 3 B at 1.60–1.83 Å
C ×4 at 0.3559 0.7015 0.8286; neighbours 1 H at 1.08 Å, 3 B at 1.58–1.65 Å, 1 Ni at 1.99 Å
C ×4 at 0.2628 0.4696 0.9137; neighbours 1 H at 1.08 Å, 1 C at 1.59 Å, 3 B at 1.69–1.70 Å, 1 Ni at 2.11 Å
C ×4 at 0.1265 0.4677 0.8249; neighbours 1 H at 1.08 Å, 1 C at 1.59 Å, 3 B at 1.68–1.71 Å, 1 Ni at 2.08 Å
Volume 381.3 Å³ per formula unit, formation energy −0.023 eV/atom

---

### Mg14CrGa
Space group Amm2 (No. 38), 32 atoms in the conventional cell
Cell: a = 10.131 Å, b = 6.262 Å, c = 10.846 Å
Mg ×2 at 0.5000 0.5000 0.1658; neighbours 12 Mg at 3.11–3.20 Å
Mg ×2 at 0.5000 0.0000 0.1662; neighbours 12 Mg at 3.11–3.20 Å
Mg ×4 at 0.0000 0.2484 0.9128; neighbours 8 Mg at 3.06–3.15 Å, 2 Cr at 3.09–3.18 Å, 2 Ga at 3.09–3.17 Å
Mg ×4 at 0.5000 0.2499 0.9178; neighbours 12 Mg at 3.11–3.22 Å
Mg ×8 at 0.2383 0.2508 0.0855; neighbours 1 Cr at 3.01 Å, 1 Ga at 3.01 Å, 10 Mg at 3.06–3.22 Å
Mg ×4 at 0.2470 0.0000 0.8314; neighbours 1 Cr at 3.07 Å, 11 Mg at 3.08–3.17 Å
Mg ×4 at 0.2471 0.5000 0.8327; neighbours 1 Ga at 3.08 Å, 11 Mg at 3.08–3.16 Å
Cr ×2 at 0.0000 0.5000 0.1672; neighbours 10 Mg at 3.01–3.18 Å, 2 Ga at 3.13 Å
Ga ×2 at 0.0000 0.0000 0.1676; neighbours 10 Mg at 3.01–3.17 Å, 2 Cr at 3.13 Å
Volume 344.0 Å³ per formula unit, formation energy 0.047 eV/atom

---

### Cr4CN4
Space group Pnma (No. 62), 36 atoms in the conventional cell
Cell: a = 9.311 Å, b = 2.783 Å, c = 12.460 Å
Cr ×4 at 0.5859 0.2500 0.6752; neighbours 4 N at 1.91–1.97 Å
Cr ×4 at 0.3247 0.2500 0.5717; neighbours 5 N at 1.97–2.01 Å
Cr ×4 at 0.9040 0.2500 0.3681; neighbours 4 N at 2.04–2.07 Å, 1 C at 2.05 Å, 1 Cr at 2.52 Å
Cr ×4 at 0.6388 0.2500 0.2325; neighbours 5 N at 1.93–2.11 Å, 1 Cr at 2.52 Å
C ×4 at 0.8445 0.2500 0.5266; neighbours 2 N at 1.34–1.39 Å, 1 Cr at 2.05 Å
N ×4 at 0.2188 0.2500 0.7085; neighbours 6 Cr at 1.91–2.06 Å
N ×4 at 0.5427 0.2500 0.3700; neighbours 5 Cr at 1.92–2.00 Å
N ×4 at 0.7022 0.2500 0.5431; neighbours 1 C at 1.34 Å, 3 Cr at 1.97–2.01 Å
N ×4 at 0.9331 0.2500 0.6165; neighbours 1 C at 1.39 Å, 4 Cr at 2.07–2.11 Å
Volume 80.7 Å³ per formula unit, formation energy −0.136 eV/atom

---

### Cs2AgTaBr6
Space group Fm-3m (No. 225), 40 atoms in the conventional cell
Cell: a = 10.852 Å
Cs ×8 at 0.2500 0.2500 0.7500; neighbours 12 Br at 3.84 Å
Ta ×4 at 0.5000 0.0000 0.0000; neighbours 6 Br at 2.62 Å
Ag ×4 at 0.5000 0.0000 0.5000; neighbours 6 Br at 2.81 Å
Br ×24 at 0.2586 0.5000 0.5000; neighbours 1 Ta at 2.62 Å, 1 Ag at 2.81 Å, 4 Cs at 3.84 Å
Volume 319.5 Å³ per formula unit, formation energy −1.273 eV/atom


# Crystal structures (±5 kJ/mol per atom)

KNaAl6H4Si6O24
Space group P2 (No. 3), 168 atoms in the conventional cell
Cell: a = 5.135 Å, b = 17.834 Å, c = 19.662 Å, β = 94.90 °
K: neighbours 10 to 12 O at 2.66–3.47 Å
Na: neighbours 6 O at 2.37–3.05 Å
Al: neighbours 4 to 6 O at 1.72–1.97 Å
Si: neighbours 4 O at 1.59–1.64 Å
H: neighbours 1 O at 0.96 Å
O: neighbours 0 to 2 Si at 1.59–1.64 Å, 0 to 3 Al at 1.72–1.97 Å, 0 to 1 H at 0.96 Å, 0 to 2 K at 2.66–3.47 Å, 0 to 1 Na at 2.37–3.05 Å
Volume 448.5 Å³ per formula unit, formation energy -12050 kJ/mol

KGdTe2
Space group R-3m (No. 166), 12 atoms in the conventional cell
Cell: a = 4.466 Å, c = 24.302 Å
K ×3; neighbours 6 Te at 3.47 Å, 6 K at 4.47 Å, 6 Gd at 4.80 Å
Gd ×3; neighbours 6 Te at 3.10 Å, 6 Gd at 4.47 Å, 6 K at 4.80 Å
Te ×6; neighbours 3 Gd at 3.10 Å, 3 K at 3.47 Å
Volume 140.0 Å³ per formula unit, formation energy -622 kJ/mol
Same arrangement of atoms: UTaC2

V2O3F
Space group P1 (No. 1), 12 atoms in the conventional cell
Cell: a = 4.548 Å, b = 5.448 Å, c = 5.486 Å, α = 65.08 °, β = 88.82 °, γ = 88.09 °
V ×1; neighbours 6 O at 1.77–2.13 Å
V ×1; neighbours 4 O at 1.82–1.93 Å, 2 F at 1.95 Å
V ×1; neighbours 4 O at 1.93–2.07 Å, 2 F at 1.99 Å, 1 V at 2.85 Å
V ×1; neighbours 4 O at 1.87–2.07 Å, 2 F at 1.98 Å, 1 V at 2.85 Å
O ×1; neighbours 3 V at 1.87–2.13 Å
O ×1; neighbours 3 V at 1.87–1.97 Å
O ×1; neighbours 3 V at 1.93–1.95 Å
O ×1; neighbours 3 V at 1.82–2.03 Å
O ×1; neighbours 3 V at 1.93–1.94 Å
O ×1; neighbours 3 V at 1.77–2.07 Å
F ×1; neighbours 3 V at 1.95–1.99 Å
F ×1; neighbours 3 V at 1.96–1.99 Å
Volume 61.6 Å³ per formula unit, formation energy -1506 kJ/mol

Ca2Mg
Space group C2/m (No. 12), 12 atoms in the conventional cell
Cell: a = 12.636 Å, b = 3.813 Å, c = 9.509 Å, β = 112.57 °
Ca ×4; neighbours 2 Mg at 3.47 Å, 10 Ca at 3.80–3.98 Å
Ca ×4; neighbours 5 Mg at 3.50–3.73 Å, 8 Ca at 3.79–3.98 Å
Mg ×4; neighbours 2 Mg at 3.11 Å, 7 Ca at 3.47–3.73 Å
Volume 105.8 Å³ per formula unit, formation energy -6 kJ/mol

B5F6
Space group I4_1/a (No. 88), 88 atoms in the conventional cell
Cell: a = 6.317 Å, c = 27.023 Å
B ×16; neighbours 5 B at 1.59–1.79 Å
B ×8; neighbours 2 F at 1.32 Å, 2 B at 1.79 Å
B ×16; neighbours 2 F at 1.31 Å, 1 B at 1.70 Å
F ×16; neighbours 1 B at 1.32 Å
F ×16; neighbours 1 B at 1.31 Å
F ×16; neighbours 1 B at 1.32 Å
Volume 134.8 Å³ per formula unit, formation energy -2106 kJ/mol

MgCrPtO2
Space group R3m (No. 160), 15 atoms in the conventional cell
Cell: a = 2.887 Å, c = 24.011 Å
Mg ×3; neighbours 3 O at 2.14 Å
Cr ×3; neighbours 6 O at 1.91–2.09 Å
Pt ×3; neighbours 1 O at 2.46 Å
O ×3; neighbours 3 Cr at 2.09 Å, 3 Mg at 2.14 Å
O ×3; neighbours 3 Cr at 1.91 Å, 1 Pt at 2.46 Å
Volume 57.8 Å³ per formula unit, formation energy -807 kJ/mol
Same arrangement of atoms: MgFeAuO2

Tb2Pd2Cd
Space group P4/mbm (No. 127), 10 atoms in the conventional cell
Cell: a = 7.633 Å, c = 3.705 Å
Tb ×4; neighbours 6 Pd at 2.84–2.97 Å, 4 Cd at 3.38 Å, 7 Tb at 3.70–4.00 Å
Cd ×2; neighbours 4 Pd at 3.00 Å, 8 Tb at 3.38 Å
Pd ×4; neighbours 1 Pd at 2.79 Å, 6 Tb at 2.84–2.97 Å, 2 Cd at 3.00 Å
Volume 107.9 Å³ per formula unit, formation energy -393 kJ/mol
Same arrangement of atoms: MgHo2Cu2, Tb2Ni2Cd, Gd2Pd2Cd, Ce2Pd2Cd

LiCrPO4
Space group Fdd2 (No. 43), 56 atoms in the conventional cell
Cell: a = 5.621 Å, b = 11.096 Å, c = 9.300 Å
Li ×8; neighbours 6 O at 2.07–2.34 Å
Cr ×8; neighbours 4 O at 1.99–2.10 Å
P ×8; neighbours 4 O at 1.53 Å
O ×16; neighbours 1 P at 1.53 Å, 1 Cr at 1.99 Å, 1 Li at 2.34 Å
O ×16; neighbours 1 P at 1.54 Å, 2 Li at 2.07–2.25 Å, 1 Cr at 2.10 Å
Volume 72.5 Å³ per formula unit, formation energy -1652 kJ/mol


# KAlSiO4 polymorphs (±7 meV/atom)

A) P6_3, 99.3 Å³ per formula unit, energy above the lowest 3 meV/atom; a = 5.123 Å, c = 8.741 Å
   K: 9 O at 2.92–2.96 Å
   Al: 4 O at 1.73 Å
   Si: 4 O at 1.61 Å
   O: 1 Si at 1.61 Å, 1 Al at 1.73 Å, 2 to 3 K at 2.92–2.96 Å
B) P1, 99.4 Å³ per formula unit, energy above the lowest 3 meV/atom; a = 5.126 Å, b = 5.126 Å, c = 8.738 Å, α = 90.2 °, β = 90.2 °, γ = 120.0 °
   K: 9 O at 2.88–3.02 Å
   Al: 4 O at 1.73 Å
   Si: 4 O at 1.61 Å
   O: 1 Si at 1.61 Å, 1 Al at 1.73 Å, 2 to 3 K at 2.88–3.02 Å
C) P31c, 99.3 Å³ per formula unit, energy above the lowest 2 meV/atom; a = 5.123 Å, c = 8.738 Å
   K: 9 O at 2.92–2.96 Å
   Al: 4 O at 1.73 Å
   Si: 4 O at 1.61 Å
   O: 1 Si at 1.61 Å, 1 Al at 1.73 Å, 2 to 3 K at 2.92–2.96 Å
D) P2_1, 99.6 Å³ per formula unit, energy above the lowest 3 meV/atom; a = 8.510 Å, b = 9.004 Å, c = 15.601 Å, β = 90.3 °
   K: 8 to 11 O at 2.66–3.50 Å
   Al: 4 O at 1.71–1.76 Å
   Si: 4 O at 1.60–1.63 Å
   O: 1 Si at 1.60–1.63 Å, 1 Al at 1.71–1.76 Å, 2 to 3 K at 2.66–3.50 Å
E) P6_3, 98.5 Å³ per formula unit, energy above the lowest 0 meV/atom; a = 18.006 Å, c = 8.415 Å
   K: 9 to 12 O at 2.66–3.52 Å
   Al: 4 O at 1.71–1.75 Å
   Si: 4 O at 1.59–1.63 Å
   O: 1 Si at 1.59–1.63 Å, 1 Al at 1.71–1.75 Å, 2 to 3 K at 2.66–3.52 Å
F) P3, 114.0 Å³ per formula unit, energy above the lowest 404 meV/atom; a = 5.076 Å, c = 5.109 Å
   K: 9 O at 2.89–3.50 Å
   Al: 3 O at 1.67 Å
   Si: 4 O at 1.57–1.65 Å
   O: 1 Si at 1.57–1.65 Å, 0 to 1 Al at 1.67 Å, 2 to 3 K at 2.89–3.50 Å


# K2Al2Si3O12 polymorphs

a) C2, 268.1 Å³ per formula unit, energy above the lowest 0 meV/atom
   K: 8 to 10 O at 2.78–3.50 Å
   Al: 4 O at 1.73–1.76 Å
   Si: 4 O at 1.60–1.64 Å
   O: 0 to 2 Si at 1.60–1.64 Å, 0 to 1 Al at 1.73–1.76 Å, 1 to 2 K at 2.78–3.50 Å
b) Fdd2, 271.3 Å³ per formula unit, energy above the lowest 1 meV/atom
   K: 9 O at 2.82–3.52 Å
   Al: 4 O at 1.73–1.75 Å
   Si: 4 O at 1.60–1.64 Å
   O: 0 to 2 Si at 1.60–1.64 Å, 0 to 1 Al at 1.73–1.75 Å, 1 to 2 K at 2.82–3.52 Å


# KMg14AlO16 polymorphs

a) P4/mmm, 307.1 Å³ per formula unit, energy above the lowest 21 meV/atom
   K: 6 O at 2.15–2.34 Å
   Mg: 6 O at 1.89–2.31 Å
   Al: 6 O at 1.91–2.15 Å
   O: 0 to 2 Al at 1.91–2.15 Å, 4 to 6 Mg at 1.89–2.31 Å, 0 to 2 K at 2.15–2.34 Å

b) Pmmm, 306.1 Å³ per formula unit, energy above the lowest 0 meV/atom
   K: 6 O at 2.15–2.41 Å
   Mg: 6 O at 1.91–2.22 Å
   Al: 6 O at 1.79–2.15 Å
   O: 0 to 2 Al at 1.79–2.15 Å, 4 to 6 Mg at 1.91–2.22 Å, 0 to 2 K at 2.15–2.41 Å


# KAlH4 polymorphs (±4 kJ/mol)

a) Pnma, 88.1 Å³ per formula unit, relative energy 0.0 kJ/mol; a = 8.658 Å, b = 5.661 Å, c = 7.189 Å
   K (0.824, 0.750, 0.837): 10 H at 2.61–3.11 Å
   Al (0.569, 0.250, 0.820): 4 H at 1.61 Å
   H (0.920, 0.981, 0.187): 1 Al at 1.62 Å, 3 K at 2.69–2.96 Å
   H (0.715, 0.250, 0.960): 1 Al at 1.62 Å, 3 K at 2.74–3.11 Å
   H (0.093, 0.750, 0.430): 1 Al at 1.61 Å, 1 K at 2.61 Å
b) I4_1/a, 87.1 Å³ per formula unit, relative energy 1.3 kJ/mol; a = 5.298 Å, c = 12.409 Å; origin choice 2
   K (0.000, 0.250, 0.125): 8 H at 2.66–2.71 Å
   Al (0.500, 0.750, 0.125): 4 H at 1.62 Å
   H (0.733, 0.652, 0.052): 1 Al at 1.62 Å, 2 K at 2.66–2.71 Å